## Polymorphs of Sr2PrGeO6 (computed, from a machine-learned potential, ±7 meV/atom)

a) Fm-3m, 133.0 Å³ per formula unit, energy above the lowest 8 meV/atom; a = 8.102 Å
   Sr (0.750, 0.250, 0.250): 12 O at 2.87 Å
   Pr (0.000, 0.000, 0.000): 6 O at 2.17 Å
   Ge (0.500, 0.000, 0.000): 6 O at 1.89 Å
   O (0.233, 0.000, 0.500): 1 Ge at 1.89 Å, 1 Pr at 2.17 Å, 4 Sr at 2.87 Å
b) Pn-3, 132.2 Å³ per formula unit, energy above the lowest 0 meV/atom; a = 8.087 Å; origin choice 2
   Sr (0.250, 0.250, 0.250): 12 O at 2.86 Å
   Sr (0.750, 0.750, 0.250): 12 O at 2.61–3.11 Å
   Pr (0.000, 0.000, 0.000): 6 O at 2.18 Å
   Ge (0.500, 0.500, 0.500): 6 O at 1.90 Å
   O (0.979, 0.023, 0.268): 1 Ge at 1.90 Å, 1 Pr at 2.18 Å, 4 Sr at 2.61–3.11 Å